## Relaxed crystal structures (computed, ±0.05 eV/atom)

KLaZr2O6
Space group Cm (No. 8), 20 atoms in the conventional cell
Cell: a = 8.154 Å, b = 8.109 Å, c = 5.808 Å, β = 134.28 °
K ×2 at 0.9959 0.5000 0.9963; neighbours 12 O at 2.61–3.23 Å
La ×2 at 0.4813 0.5000 0.9997; neighbours 12 O at 2.43–3.38 Å
Zr ×4 at 0.4974 0.7508 0.4996; neighbours 6 O at 2.06–2.12 Å
O ×4 at 0.7307 0.6950 0.4588; neighbours 2 Zr at 2.06–2.12 Å, 2 La at 2.48–3.35 Å, 2 K at 2.74–3.13 Å
O ×4 at 0.7630 0.7801 0.0003; neighbours 2 Zr at 2.09 Å, 2 La at 2.52–3.23 Å, 2 K at 2.80–2.97 Å
O ×2 at 0.9877 0.0000 0.5883; neighbours 2 Zr at 2.11 Å, 2 La at 2.43–3.38 Å, 2 K at 2.94–3.01 Å
O ×2 at 0.5525 0.0000 0.4984; neighbours 2 Zr at 2.07 Å, 2 La at 2.55–3.35 Å, 2 K at 2.61–3.23 Å
Volume 137.5 Å³ per formula unit, formation energy -3.522 eV/atom

NaHB2O4
Space group Pbca (No. 61), 128 atoms in the conventional cell
Cell: a = 8.504 Å, b = 10.184 Å, c = 14.507 Å
Na ×8 at 0.9187 0.5425 0.6790; neighbours 6 O at 2.25–2.69 Å
Na ×8 at 0.7902 0.4849 0.9391; neighbours 7 O at 2.27–3.03 Å
B ×8 at 0.5866 0.2797 0.8372; neighbours 4 O at 1.45–1.49 Å
B ×8 at 0.4034 0.1140 0.8758; neighbours 4 O at 1.45–1.50 Å
B ×8 at 0.3410 0.2724 0.7512; neighbours 3 O at 1.35–1.37 Å
B ×8 at 0.4447 0.2930 0.9830; neighbours 3 O at 1.35–1.39 Å
H ×8 at 0.4088 0.9207 0.8429; neighbours 1 O at 0.97 Å
H ×8 at 0.3481 0.2910 0.1016; neighbours 1 O at 0.97 Å
O ×8 at 0.4851 0.3315 0.7615; neighbours 2 B at 1.37–1.49 Å, 1 Na at 2.38 Å
O ×8 at 0.7494 0.3181 0.8198; neighbours 2 B at 1.37–1.46 Å, 1 Na at 2.45 Å
O ×8 at 0.5646 0.1395 0.8474; neighbours 2 B at 1.45 Å, 2 Na at 2.40–2.64 Å
O ×8 at 0.5426 0.3528 0.9225; neighbours 2 B at 1.35–1.49 Å, 2 Na at 2.51–2.65 Å
O ×8 at 0.2953 0.1703 0.8043; neighbours 2 B at 1.35–1.50 Å, 1 Na at 2.25 Å
O ×8 at 0.3707 0.1782 0.9648; neighbours 2 B at 1.35–1.47 Å, 1 Na at 2.27 Å
O ×8 at 0.3642 0.9768 0.8900; neighbours 1 H at 0.97 Å, 1 B at 1.45 Å, 3 Na at 2.59–3.03 Å
O ×8 at 0.4151 0.3519 0.0678; neighbours 1 H at 0.97 Å, 1 B at 1.39 Å, 2 Na at 2.40 Å
Volume 78.5 Å³ per formula unit, formation energy -2.387 eV/atom

Cs2HgInI6
Space group Fm-3m (No. 225), 40 atoms in the conventional cell
Cell: a = 11.854 Å
Cs ×8 at 0.7500 0.2500 0.2500; neighbours 12 I at 4.19 Å
In ×4 at 0.0000 0.5000 0.5000; neighbours 6 I at 2.93 Å
Hg ×4 at 0.5000 0.5000 0.5000; neighbours 6 I at 3.00 Å
I ×24 at 0.2470 0.0000 0.0000; neighbours 1 In at 2.93 Å, 1 Hg at 3.00 Å, 4 Cs at 4.19 Å
Volume 416.4 Å³ per formula unit, formation energy -0.995 eV/atom
Same arrangement of atoms: Cs2LiMoI6, Cs2CuCeCl6, Cs2KScI6, K2CuTbCl6

Rb2SmBr5
Space group Pnma (No. 62), 32 atoms in the conventional cell
Cell: a = 13.443 Å, b = 9.215 Å, c = 8.472 Å
Rb ×8 at 0.1703 0.5080 0.9314; neighbours 9 Br at 3.36–3.92 Å
Sm ×4 at 0.4944 0.2500 0.9254; neighbours 7 Br at 2.86–2.98 Å
Br ×4 at 0.3167 0.2500 0.1118; neighbours 1 Sm at 2.86 Å, 4 Rb at 3.44–3.51 Å
Br ×8 at 0.4310 0.5456 0.8297; neighbours 2 Sm at 2.97 Å, 3 Rb at 3.63–3.92 Å
Br ×4 at 0.4908 0.2500 0.5824; neighbours 1 Sm at 2.91 Å, 4 Rb at 3.36–3.39 Å
Br ×4 at 0.2022 0.2500 0.6507; neighbours 1 Sm at 2.87 Å, 4 Rb at 3.37–3.39 Å
Volume 262.4 Å³ per formula unit, formation energy -2.142 eV/atom

SmB7IO15
Space group P2_1/c (No. 14), 96 atoms in the conventional cell
Cell: a = 7.685 Å, b = 16.332 Å, c = 12.407 Å, β = 128.25 °
Sm ×4 at 0.6693 0.1823 0.7796; neighbours 9 O at 2.23–3.24 Å
B ×4 at 0.9087 0.0728 0.2330; neighbours 3 O at 1.35–1.38 Å
B ×4 at 0.1639 0.1752 0.3906; neighbours 4 O at 1.42–1.52 Å
B ×4 at 0.2712 0.2207 0.7800; neighbours 4 O at 1.42–1.49 Å
B ×4 at 0.8986 0.2038 0.1353; neighbours 4 O at 1.41–1.50 Å
B ×4 at 0.5506 0.2222 0.5031; neighbours 3 O at 1.36 Å
B ×4 at 0.1229 0.0772 0.7405; neighbours 3 O at 1.35–1.37 Å
B ×4 at 0.0728 0.2605 0.0345; neighbours 3 O at 1.35 Å
I ×4 at 0.3402 0.4820 0.6181; neighbours 2 O at 1.87–1.95 Å
O ×4 at 0.2263 0.1455 0.8159; neighbours 2 B at 1.35–1.42 Å
O ×4 at 0.3990 0.1831 0.5081; neighbours 2 B at 1.36–1.46 Å, 1 Sm at 2.65 Å
O ×4 at 0.9121 0.2160 0.0241; neighbours 2 B at 1.37–1.46 Å, 1 Sm at 2.44 Å
O ×4 at 0.1263 0.2878 0.7657; neighbours 3 B at 1.48–1.52 Å
O ×4 at 0.2593 0.2156 0.6579; neighbours 2 B at 1.35–1.46 Å, 1 Sm at 2.57 Å
O ×4 at 0.8017 0.9983 0.2002; neighbours 2 B at 1.37 Å
O ×4 at 0.8071 0.1266 0.1263; neighbours 2 B at 1.36–1.41 Å
O ×4 at 0.0899 0.0926 0.3612; neighbours 2 B at 1.35–1.42 Å
O ×4 at 0.7552 0.2307 0.6277; neighbours 2 B at 1.37–1.50 Å, 1 Sm at 2.48 Å
O ×4 at 0.4955 0.0664 0.7563; neighbours 1 I at 1.87 Å, 1 Sm at 2.23 Å
O ×4 at 0.5002 0.2451 0.8860; neighbours 2 B at 1.36–1.46 Å, 1 Sm at 2.57 Å
O ×4 at 0.9516 0.0847 0.8914; neighbours 1 O at 1.45 Å, 1 Sm at 2.33 Å
O ×4 at 0.0274 0.2738 0.9116; neighbours 2 B at 1.35–1.48 Å, 1 Sm at 2.63 Å
O ×4 at 0.8803 0.0001 0.8538; neighbours 1 O at 1.45 Å, 1 I at 1.95 Å, 1 Sm at 3.24 Å
O ×4 at 0.9379 0.0857 0.6066; neighbours 1 B at 1.37 Å
Volume 305.7 Å³ per formula unit, formation energy -2.269 eV/atom

LaSbO4
Space group P2_1/c (No. 14), 24 atoms in the conventional cell
Cell: a = 5.384 Å, b = 5.036 Å, c = 13.506 Å, β = 108.79 °
La ×4 at 0.3476 0.8129 0.3373; neighbours 8 O at 2.38–3.08 Å
Sb ×4 at 0.0848 0.7520 0.0699; neighbours 6 O at 1.92–2.04 Å
O ×4 at 0.2429 0.4367 0.0237; neighbours 2 Sb at 1.99–2.04 Å, 2 La at 2.47–3.03 Å
O ×4 at 0.0164 0.6023 0.1889; neighbours 1 Sb at 1.92 Å, 2 La at 2.38–2.45 Å
O ×4 at 0.8687 0.0730 0.0576; neighbours 2 Sb at 1.97–2.02 Å, 1 La at 2.43 Å
O ×4 at 0.4204 0.8719 0.1646; neighbours 1 Sb at 1.94 Å, 3 La at 2.50–3.08 Å
Volume 86.7 Å³ per formula unit, formation energy -2.659 eV/atom

ZnS
Space group R3m (No. 160), 108 atoms in the conventional cell
Cell: a = 3.816 Å, c = 168.300 Å
Zn ×3 at 0.3333 0.6667 0.6667; neighbours 4 S at 2.34 Å
Zn ×3 at 0.3333 0.6667 0.6111; neighbours 4 S at 2.34 Å
Zn ×3 at 0.3333 0.6667 0.5556; neighbours 4 S at 2.34 Å
Zn ×3 at 0.3333 0.6667 0.5000; neighbours 4 S at 2.34 Å
Zn ×3 at 0.3333 0.6667 0.4444; neighbours 4 S at 2.34 Å
Zn ×3 at 0.3333 0.6667 0.3889; neighbours 4 S at 2.34 Å
Zn ×3 at 0.0000 0.0000 0.6481; neighbours 4 S at 2.34 Å
Zn ×3 at 0.0000 0.0000 0.5926; neighbours 4 S at 2.34 Å
Zn ×3 at 0.0000 0.0000 0.5370; neighbours 4 S at 2.34 Å
Zn ×3 at 0.0000 0.0000 0.4815; neighbours 4 S at 2.34 Å
Zn ×3 at 0.0000 0.0000 0.4074; neighbours 4 S at 2.34 Å
Zn ×3 at 0.0000 0.0000 0.3519; neighbours 4 S at 2.34 Å
Zn ×3 at 0.6667 0.3333 0.6296; neighbours 4 S at 2.34 Å
Zn ×3 at 0.6667 0.3333 0.5741; neighbours 4 S at 2.34 Å
Zn ×3 at 0.6667 0.3333 0.5185; neighbours 4 S at 2.34 Å
Zn ×3 at 0.6667 0.3333 0.4630; neighbours 4 S at 2.34 Å
Zn ×3 at 0.6667 0.3333 0.4259; neighbours 4 S at 2.34 Å
Zn ×3 at 0.6667 0.3333 0.3704; neighbours 4 S at 2.34 Å
S ×3 at 0.3333 0.6667 0.6528; neighbours 4 Zn at 2.34 Å
S ×3 at 0.3333 0.6667 0.5972; neighbours 4 Zn at 2.34 Å
S ×3 at 0.3333 0.6667 0.5417; neighbours 4 Zn at 2.34 Å
S ×3 at 0.3333 0.6667 0.4861; neighbours 4 Zn at 2.34 Å
S ×3 at 0.3333 0.6667 0.4305; neighbours 4 Zn at 2.34 Å
S ×3 at 0.3333 0.6667 0.3750; neighbours 4 Zn at 2.34 Å
S ×3 at 0.0000 0.0000 0.6343; neighbours 4 Zn at 2.34 Å
S ×3 at 0.0000 0.0000 0.5787; neighbours 4 Zn at 2.34 Å
S ×3 at 0.0000 0.0000 0.5232; neighbours 4 Zn at 2.34 Å
S ×3 at 0.0000 0.0000 0.4676; neighbours 4 Zn at 2.34 Å
S ×3 at 0.0000 0.0000 0.3935; neighbours 4 Zn at 2.34 Å
S ×3 at 0.0000 0.0000 0.3379; neighbours 4 Zn at 2.34 Å
S ×3 at 0.6667 0.3333 0.6157; neighbours 4 Zn at 2.34 Å
S ×3 at 0.6667 0.3333 0.5602; neighbours 4 Zn at 2.34 Å
S ×3 at 0.6667 0.3333 0.5046; neighbours 4 Zn at 2.34 Å
S ×3 at 0.6667 0.3333 0.4491; neighbours 4 Zn at 2.34 Å
S ×3 at 0.6667 0.3333 0.4120; neighbours 4 Zn at 2.34 Å
S ×3 at 0.6667 0.3333 0.3565; neighbours 4 Zn at 2.34 Å
Volume 39.3 Å³ per formula unit, formation energy -1.046 eV/atom

LiPtN
Space group Pmc2_1 (No. 26), 12 atoms in the conventional cell
Cell: a = 2.919 Å, b = 5.705 Å, c = 8.526 Å
Li ×2 at 0.0000 0.8159 0.6459; neighbours 3 N at 2.05–2.33 Å
Li ×2 at 0.5000 0.5798 0.3792; neighbours 4 N at 2.10–2.32 Å
Pt ×2 at 0.0000 0.3300 0.6142; neighbours 3 N at 1.98–2.11 Å
Pt ×2 at 0.5000 0.0573 0.4143; neighbours 2 N at 1.97 Å
N ×2 at 0.0000 0.1292 0.8214; neighbours 3 Pt at 1.97–2.11 Å, 3 Li at 2.27–2.33 Å
N ×2 at 0.5000 0.4354 0.1250; neighbours 2 Pt at 1.98 Å, 4 Li at 2.05–2.32 Å
Volume 35.5 Å³ per formula unit, formation energy 0.216 eV/atom